Relaxed crystal structures (computed, ±0.05 eV/atom)

LaPt2Si2
Space group P4/nmm (No. 129), 10 atoms in the conventional cell, origin choice 2
Cell: a = 4.262 Å, c = 9.840 Å
La ×2 at 0.7500 0.7500 0.2557
Si ×2 at 0.7500 0.2500 0.5000
Si ×2 at 0.7500 0.7500 0.8688
Pt ×2 at 0.7500 0.2500 0.0000
Pt ×2 at 0.7500 0.7500 0.6199
Volume 89.4 Å³ per formula unit, formation energy -1.106 eV/atom

---

LaPt2Si2
Space group I4/mmm (No. 139), 10 atoms in the conventional cell
Cell: a = 4.230 Å, c = 10.016 Å
La ×2 at 0.0000 0.0000 0.0000
Si ×4 at 0.0000 0.0000 0.6222
Pt ×4 at 0.5000 0.0000 0.7500
Volume 89.6 Å³ per formula unit, formation energy -1.010 eV/atom